## Relaxed crystal structures (calculated, from a machine-learned potential, ±5 kJ/mol per atom)

### Mg16PtAl12
Space group Cm (No. 8), 58 atoms in the conventional cell
Cell: a = 10.425 Å, b = 14.538 Å, c = 8.977 Å, β = 124.23 °
Mg ×2 at 0.5055 0.5000 0.0076; neighbours 10 Al at 3.07–3.22 Å, 4 Mg at 3.14–3.35 Å
Mg ×2 at 0.8052 0.5000 0.7020; neighbours 5 Al at 2.92–3.10 Å, 7 Mg at 3.05–3.12 Å
Mg ×2 at 0.4888 0.5000 0.6470; neighbours 1 Pt at 2.75 Å, 4 Mg at 2.97–3.14 Å, 6 Al at 3.01–3.13 Å
Mg ×2 at 0.8871 0.5000 0.3288; neighbours 1 Pt at 2.92 Å, 6 Al at 2.96–3.27 Å, 5 Mg at 3.09–3.35 Å
Mg ×4 at 0.0425 0.3783 0.0194; neighbours 5 Al at 2.83–3.18 Å, 6 Mg at 2.96–3.38 Å, 1 Pt at 3.10 Å
Mg ×4 at 0.9402 0.3470 0.5981; neighbours 5 Al at 2.84–3.22 Å, 7 Mg at 3.05–3.33 Å
Mg ×4 at 0.3409 0.3410 0.3991; neighbours 1 Pt at 2.75 Å, 5 Al at 2.83–3.14 Å, 7 Mg at 2.97–3.44 Å
Mg ×4 at 0.3203 0.3244 0.0041; neighbours 5 Mg at 3.03–3.44 Å, 6 Al at 3.04–3.14 Å
Mg ×4 at 0.0121 0.3110 0.3092; neighbours 5 Al at 2.82–3.22 Å, 7 Mg at 2.96–3.21 Å, 1 Pt at 3.16 Å
Mg ×4 at 0.1951 0.7978 0.6763; neighbours 5 Al at 2.86–3.04 Å, 7 Mg at 3.03–3.38 Å
Al ×2 at 0.3178 0.5000 0.1943; neighbours 1 Pt at 2.57 Å, 3 Al at 2.72–2.74 Å, 7 Mg at 2.88–3.21 Å
Al ×2 at 0.1381 0.5000 0.8285; neighbours 3 Al at 2.72–2.73 Å, 8 Mg at 2.95–3.21 Å
Al ×4 at 0.7551 0.4075 0.9773; neighbours 3 Al at 2.69–2.72 Å, 7 Mg at 2.83–3.10 Å
Al ×4 at 0.2220 0.4072 0.6310; neighbours 1 Pt at 2.60 Å, 3 Al at 2.70–2.73 Å, 7 Mg at 2.82–3.27 Å
Al ×4 at 0.0928 0.9054 0.3614; neighbours 3 Al at 2.65–2.75 Å, 7 Mg at 2.86–3.22 Å
Al ×4 at 0.1789 0.8124 0.1777; neighbours 3 Al at 2.65–2.72 Å, 8 Mg at 2.83–3.27 Å
Al ×4 at 0.9891 0.8101 0.8119; neighbours 3 Al at 2.70–2.72 Å, 8 Mg at 2.84–3.22 Å
Pt ×2 at 0.1822 0.5000 0.3607; neighbours 3 Al at 2.57–2.60 Å, 8 Mg at 2.75–3.16 Å
Volume 562.4 Å³ per formula unit, formation energy -277 kJ/mol

### MgPt2Al
Space group I4/mmm (No. 139), 8 atoms in the conventional cell
Cell: a = 4.076 Å, c = 6.990 Å
Mg ×2 at 0.0000 0.0000 0.0000; neighbours 8 Pt at 2.68 Å, 4 Al at 2.88 Å
Al ×2 at 0.0000 0.0000 0.5000; neighbours 8 Pt at 2.68 Å, 4 Mg at 2.88 Å
Pt ×4 at 0.5000 0.0000 0.2500; neighbours 4 Al at 2.68 Å, 4 Mg at 2.68 Å, 4 Pt at 2.88 Å
Volume 58.1 Å³ per formula unit, formation energy -350 kJ/mol

### MgRh2Al
Space group Fm-3m (No. 225), 16 atoms in the conventional cell
Cell: a = 6.020 Å
Mg ×4; neighbours 8 Rh at 2.61 Å, 6 Al at 3.01 Å
Al ×4; neighbours 8 Rh at 2.61 Å, 6 Mg at 3.01 Å
Rh ×8; neighbours 4 Mg at 2.61 Å, 4 Al at 2.61 Å, 6 Rh at 3.01 Å
Volume 54.5 Å³ per formula unit, formation energy -323 kJ/mol
Same arrangement of atoms: Rh2CdGa, CrMn2Ru, Tm2PdPt, Ti2MoAl

### Mg17RhAl11
Space group Cm (No. 8), 58 atoms in the conventional cell
Cell: a = 10.412 Å, b = 14.739 Å, c = 8.921 Å, β = 124.87 °
Mg ×2; neighbours 1 Rh at 2.78 Å, 4 Al at 2.97–3.25 Å, 8 Mg at 2.99–3.37 Å
Mg ×2; neighbours 5 Mg at 2.97–3.37 Å, 6 Al at 3.09–3.12 Å, 1 Rh at 3.40 Å
Mg ×2; neighbours 5 Al at 2.88–3.13 Å, 8 Mg at 3.04–3.48 Å
Mg ×2; neighbours 7 Mg at 3.01–3.48 Å, 6 Al at 3.03–3.17 Å
Mg ×2; neighbours 1 Rh at 3.00 Å, 4 Mg at 3.02–3.24 Å, 11 Al at 3.07–3.23 Å
Mg ×4; neighbours 4 Al at 2.88–3.01 Å, 7 Mg at 2.95–3.18 Å, 1 Rh at 3.14 Å
Mg ×4; neighbours 4 Al at 2.83–3.21 Å, 1 Rh at 2.85 Å, 8 Mg at 2.97–3.31 Å
Mg ×4; neighbours 5 Al at 2.88–3.19 Å, 7 Mg at 3.01–3.18 Å
Mg ×4; neighbours 1 Rh at 2.93 Å, 5 Al at 2.94–3.08 Å, 5 Mg at 2.95–3.31 Å
Mg ×4; neighbours 5 Al at 2.85–3.17 Å, 8 Mg at 3.02–3.47 Å
Mg ×4; neighbours 5 Al at 2.90–3.13 Å, 7 Mg at 3.07–3.20 Å
Al ×2; neighbours 1 Rh at 2.51 Å, 2 Al at 2.78 Å, 8 Mg at 2.88–3.09 Å
Al ×4; neighbours 3 Al at 2.66–2.75 Å, 8 Mg at 2.88–3.25 Å
Al ×4; neighbours 1 Rh at 2.59 Å, 2 Al at 2.67–2.69 Å, 8 Mg at 2.83–3.19 Å
Al ×4; neighbours 3 Al at 2.69–2.78 Å, 8 Mg at 2.85–3.21 Å
Al ×4; neighbours 3 Al at 2.69–2.75 Å, 8 Mg at 2.88–3.21 Å
Al ×4; neighbours 3 Al at 2.69–2.75 Å, 8 Mg at 2.86–3.18 Å
Rh ×2; neighbours 3 Al at 2.51–2.59 Å, 9 Mg at 2.78–3.40 Å
Volume 561.6 Å³ per formula unit, formation energy -252 kJ/mol

### MgAl2S4
Space group R-3m (No. 166), 21 atoms in the conventional cell
Cell: a = 3.673 Å, c = 36.469 Å
Mg ×3; neighbours 6 S at 2.53 Å
Al ×6; neighbours 4 S at 2.15–2.32 Å
S ×6; neighbours 3 Al at 2.32 Å
S ×6; neighbours 1 Al at 2.15 Å, 3 Mg at 2.53 Å
Volume 142.0 Å³ per formula unit, formation energy -971 kJ/mol
Same arrangement of atoms: Al2FeS4, MgAl2Se4, MgIn2Se4, ZnGa2S4

### Mg2Al3TiS8
Space group R-3m (No. 166), 42 atoms in the conventional cell
Cell: a = 7.187 Å, c = 17.738 Å
Mg ×6; neighbours 4 S at 2.40–2.42 Å
Ti ×3; neighbours 6 S at 2.49 Å
Al ×9; neighbours 6 S at 2.42 Å
S ×18; neighbours 1 Mg at 2.40 Å, 2 Al at 2.42 Å, 1 Ti at 2.49 Å
S ×6; neighbours 1 Mg at 2.42 Å, 3 Al at 2.43 Å
Volume 264.5 Å³ per formula unit, formation energy -1978 kJ/mol
Same arrangement of atoms: Mg2Al3CrS8, Zn2Cr3FeO8, Mg2MnV3S8, Mn2Cr3FeO8